# Relaxed crystal structure (computed, ±0.03 eV per atom)

Zr3O
Space group P6_322 (No. 182), 8 atoms in the conventional cell
Cell: a = 5.609 Å, c = 5.176 Å
Zr ×6 at 0.0000 0.6606 0.5000
O ×2 at 0.6667 0.3333 0.7500
Volume 70.5 Å³ per formula unit, formation energy -6.13 eV per formula unit
Same arrangement of atoms: Ni3N

* * *

# Relaxed crystal structures (±0.03 eV/atom)

### MgSn2O5
Space group Pm (No. 6), 16 atoms in the conventional cell
Cell: a = 5.169 Å, b = 3.166 Å, c = 12.315 Å, β = 96.07 °
Mg ×1 at 0.9015 0.5000 0.7417; neighbours 6 O at 2.05–2.37 Å
Mg ×1 at 0.1365 0.0000 0.2753; neighbours 5 O at 2.03–2.13 Å
Sn ×1 at 0.4418 0.0000 0.8879; neighbours 5 O at 1.90–2.11 Å
Sn ×1 at 0.5863 0.5000 0.1155; neighbours 6 O at 2.05–2.18 Å
Sn ×1 at 0.6185 0.5000 0.4052; neighbours 6 O at 2.02–2.13 Å
Sn ×1 at 0.3844 0.0000 0.6029; neighbours 6 O at 2.00–2.13 Å
O ×1 at 0.3821 0.5000 0.2528; neighbours 2 Mg at 2.07 Å, 2 Sn at 2.09–2.13 Å
O ×1 at 0.6148 0.0000 0.7477; neighbours 2 Sn at 2.03 Å, 2 Mg at 2.18 Å
O ×1 at 0.6508 0.5000 0.9433; neighbours 3 Sn at 2.00–2.18 Å
O ×1 at 0.3583 0.0000 0.0521; neighbours 3 Sn at 2.08–2.11 Å
O ×1 at 0.6420 0.5000 0.5708; neighbours 3 Sn at 2.03–2.13 Å, 1 Mg at 2.37 Å
O ×1 at 0.3600 0.0000 0.4307; neighbours 3 Sn at 2.11 Å, 1 Mg at 2.13 Å
O ×1 at 0.1592 0.5000 0.6258; neighbours 2 Sn at 2.00 Å, 1 Mg at 2.05 Å
O ×1 at 0.8446 0.0000 0.3754; neighbours 2 Sn at 2.02 Å, 1 Mg at 2.05 Å
O ×1 at 0.8300 0.0000 0.1574; neighbours 1 Mg at 2.03 Å, 2 Sn at 2.05 Å
O ×1 at 0.0961 0.0000 0.8173; neighbours 1 Sn at 1.90 Å, 2 Mg at 2.05 Å
Volume 100.2 Å³ per formula unit, formation energy -2.113 eV/atom

---

### Li12NiMn3C4P4O28
Space group Pm (No. 6), 52 atoms in the conventional cell
Cell: a = 8.444 Å, b = 6.415 Å, c = 9.802 Å, β = 96.27 °
Li ×1 at 0.8984 0.0000 0.4026; neighbours 4 O at 1.88–2.13 Å
Li ×1 at 0.8952 0.0000 0.8997; neighbours 4 O at 1.86–2.08 Å
Li ×2 at 0.7327 0.2302 0.1336; neighbours 5 O at 2.07–2.22 Å
Li ×2 at 0.7320 0.2325 0.6358; neighbours 5 O at 2.04–2.20 Å
Li ×2 at 0.2645 0.7305 0.3686; neighbours 5 O at 2.06–2.22 Å
Li ×2 at 0.2709 0.7312 0.8639; neighbours 5 O at 2.09–2.21 Å
Li ×1 at 0.1027 0.5000 0.0970; neighbours 4 O at 1.86–2.10 Å
Li ×1 at 0.1019 0.5000 0.5997; neighbours 4 O at 1.86–2.12 Å
Mn ×1 at 0.6584 0.5000 0.3902; neighbours 6 O at 2.07–2.37 Å
Mn ×1 at 0.6594 0.5000 0.8880; neighbours 6 O at 2.06–2.35 Å
Mn ×1 at 0.3402 0.0000 0.1131; neighbours 6 O at 2.07–2.38 Å
Ni ×1 at 0.3332 0.0000 0.6034; neighbours 6 O at 2.03–2.21 Å
P ×1 at 0.5927 0.0000 0.3741; neighbours 4 O at 1.52–1.55 Å
P ×1 at 0.5902 0.0000 0.8643; neighbours 4 O at 1.51–1.55 Å
P ×1 at 0.4052 0.5000 0.1316; neighbours 4 O at 1.52–1.55 Å
P ×1 at 0.4060 0.5000 0.6337; neighbours 4 O at 1.52–1.55 Å
C ×1 at 0.9612 0.5000 0.3328; neighbours 3 O at 1.27–1.30 Å
C ×1 at 0.9625 0.5000 0.8329; neighbours 3 O at 1.27–1.29 Å
C ×1 at 0.0363 0.0000 0.1661; neighbours 3 O at 1.27–1.30 Å
C ×1 at 0.0477 0.0000 0.6638; neighbours 3 O at 1.28–1.30 Å
O ×1 at 0.9362 0.5000 0.4584; neighbours 1 C at 1.27 Å, 1 Li at 1.86 Å, 1 Mn at 2.37 Å
O ×1 at 0.8942 0.0000 0.2022; neighbours 1 C at 1.29 Å, 3 Li at 1.96–2.07 Å
O ×1 at 0.9348 0.5000 0.9580; neighbours 1 C at 1.27 Å, 1 Li at 1.86 Å, 1 Mn at 2.35 Å
O ×1 at 0.8389 0.5000 0.2406; neighbours 1 C at 1.30 Å, 2 Li at 2.17 Å, 1 Mn at 2.23 Å
O ×1 at 0.9066 0.0000 0.7006; neighbours 1 C at 1.28 Å, 3 Li at 1.96–2.14 Å
O ×1 at 0.8421 0.5000 0.7390; neighbours 1 C at 1.29 Å, 2 Li at 2.15 Å, 1 Mn at 2.24 Å
O ×2 at 0.6955 0.1858 0.4290; neighbours 1 P at 1.54 Å, 2 Li at 2.04–2.13 Å, 1 Mn at 2.07 Å
O ×2 at 0.6958 0.1851 0.9174; neighbours 1 P at 1.54 Å, 1 Mn at 2.06 Å, 2 Li at 2.08–2.13 Å
O ×1 at 0.5723 0.5000 0.0868; neighbours 1 P at 1.52 Å, 1 Mn at 2.16 Å, 2 Li at 2.22 Å
O ×1 at 0.5760 0.0000 0.2155; neighbours 1 P at 1.55 Å, 1 Mn at 2.13 Å, 2 Li at 2.19 Å
O ×1 at 0.5731 0.5000 0.5899; neighbours 1 P at 1.52 Å, 1 Mn at 2.16 Å, 2 Li at 2.19 Å
O ×1 at 0.5662 0.0000 0.7055; neighbours 1 P at 1.55 Å, 1 Ni at 2.11 Å, 2 Li at 2.20 Å
O ×1 at 0.4215 0.5000 0.2904; neighbours 1 P at 1.55 Å, 1 Mn at 2.13 Å, 2 Li at 2.18 Å
O ×1 at 0.4253 0.0000 0.4188; neighbours 1 P at 1.52 Å, 1 Ni at 2.05 Å, 2 Li at 2.22 Å
O ×1 at 0.4211 0.5000 0.7923; neighbours 1 P at 1.55 Å, 2 Li at 2.12 Å, 1 Mn at 2.13 Å
O ×1 at 0.4286 0.0000 0.9176; neighbours 1 P at 1.51 Å, 1 Mn at 2.13 Å, 2 Li at 2.21 Å
O ×2 at 0.3032 0.3141 0.0759; neighbours 1 P at 1.54 Å, 1 Mn at 2.07 Å, 2 Li at 2.09 Å
O ×2 at 0.3048 0.6879 0.5783; neighbours 1 P at 1.54 Å, 1 Ni at 2.03 Å, 2 Li at 2.06–2.12 Å
O ×1 at 0.1578 0.0000 0.2590; neighbours 1 C at 1.30 Å, 2 Li at 2.18 Å, 1 Mn at 2.21 Å
O ×1 at 0.1029 0.5000 0.2966; neighbours 1 C at 1.28 Å, 3 Li at 1.96–2.08 Å
O ×1 at 0.1721 0.0000 0.7538; neighbours 1 C at 1.30 Å, 1 Ni at 2.11 Å, 2 Li at 2.15 Å
O ×1 at 0.0615 0.0000 0.0406; neighbours 1 C at 1.27 Å, 1 Li at 1.86 Å, 1 Mn at 2.38 Å
O ×1 at 0.1049 0.5000 0.7987; neighbours 1 C at 1.28 Å, 3 Li at 1.95–2.09 Å
O ×1 at 0.0739 0.0000 0.5378; neighbours 1 C at 1.28 Å, 1 Li at 1.88 Å, 1 Ni at 2.21 Å
Volume 527.8 Å³ per formula unit, formation energy -2.295 eV/atom